## Mixtures of solids and their lowest-energy products at 0 K (calculated, machine-learned potential)

2 AuF3 + 3 TlF → 2 Au + 3 TlF3
Formation energies (eV): AuF3 -3.837; TlF -3.378; Au 0.000; TlF3 -7.610.
ΔE = 2×(0.000) + 3×(-7.610) − 2×(-3.837) − 3×(-3.378) ≈ -5.02 ± 0.3 eV

3 PdS2 + 4 Ac → 3 Pd + 2 Ac2S3
Formation energies (eV): PdS2 -0.9770; Ac 0.0000; Pd 0.0000; Ac2S3 -12.4332.
ΔE = 3×(0.0000) + 2×(-12.4332) − 3×(-0.9770) − 4×(0.0000) ≈ -21.94 ± 1.1 eV

FeF2 + Pd: no products of lower energy found

PmCl3 + Au: no products of lower energy found

RuBr3 + HoBr3: no products of lower energy found

TbCl3 + Pa: no products of lower energy found